## Relaxed crystal structures (calculated, ±0.05 eV per atom)

### HgH12Cl2O14
Space group P-3m1 (No. 164), 29 atoms in the conventional cell
Cell: a = 7.906 Å, c = 5.262 Å
Hg ×1; neighbours 6 O at 2.33 Å
H ×12; neighbours 1 O at 0.97 Å
Cl ×2; neighbours 4 O at 1.44 Å
O ×6; neighbours 2 H at 0.97 Å, 1 Hg at 2.33 Å
O ×6; neighbours 1 Cl at 1.44 Å
O ×2; neighbours 1 Cl at 1.44 Å
Volume 284.9 Å³ per formula unit, formation energy -20.59 eV per formula unit

### HoH2ClO2
Space group P2_1/m (No. 11), 12 atoms in the conventional cell
Cell: a = 6.172 Å, b = 3.598 Å, c = 6.576 Å, β = 107.00 °
Ho ×2; neighbours 6 O at 2.32–2.38 Å, 3 Cl at 2.83–3.55 Å
H ×2; neighbours 1 O at 0.97 Å
H ×2; neighbours 1 O at 0.97 Å
Cl ×2; neighbours 3 Ho at 2.83–3.55 Å
O ×2; neighbours 1 H at 0.97 Å, 3 Ho at 2.33–2.37 Å
O ×2; neighbours 1 H at 0.97 Å, 3 Ho at 2.32–2.38 Å
Volume 69.8 Å³ per formula unit, formation energy -14.12 eV per formula unit